# Relaxed crystal structures (computed, ±0.05 eV per atom)

ReIr3
Space group R-3m (No. 166), 12 atoms in the conventional cell
Cell: a = 2.709 Å, c = 26.669 Å
Re ×3 at 0.6667 0.3333 0.3333; neighbours 6 Ir at 2.69 Å, 6 Re at 2.71 Å
Ir ×6 at 0.0000 0.0000 0.2511; neighbours 3 Re at 2.69 Å, 9 Ir at 2.71–2.74 Å
Ir ×3 at 0.3333 0.6667 0.1667; neighbours 12 Ir at 2.71–2.74 Å
Volume 56.5 Å³ per formula unit, formation energy −0.30 eV per formula unit

---

NdOs2Al10
Space group Cmcm (No. 63), 52 atoms in the conventional cell
Cell: a = 9.082 Å, b = 10.227 Å, c = 9.140 Å
Nd ×4 at 0.0000 0.6263 0.2500; neighbours 16 Al at 3.16–3.68 Å, 4 Os at 3.46 Å
Al ×8 at 0.0000 0.8770 0.0479; neighbours 6 Al at 2.61–2.84 Å, 2 Os at 2.65 Å, 1 Nd at 3.16 Å
Al ×8 at 0.7241 0.0000 0.0000; neighbours 2 Os at 2.57 Å, 8 Al at 2.71–2.89 Å, 2 Nd at 3.32 Å
Al ×8 at 0.0000 0.6592 0.6017; neighbours 8 Al at 2.61–2.88 Å, 2 Os at 2.62 Å, 2 Nd at 3.22 Å
Al ×8 at 0.2216 0.8652 0.2500; neighbours 2 Os at 2.58 Å, 8 Al at 2.66–2.88 Å, 2 Nd at 3.17–3.68 Å
Al ×8 at 0.8496 0.1314 0.2500; neighbours 7 Al at 2.66–2.89 Å, 2 Os at 2.74 Å, 1 Nd at 3.18 Å
Os ×8 at 0.2500 0.7500 0.0000; neighbours 10 Al at 2.57–2.74 Å, 2 Nd at 3.46 Å
Volume 212.2 Å³ per formula unit, formation energy −6.16 eV per formula unit

---

KCoP3O9
Space group P-6c2 (No. 188), 28 atoms in the conventional cell
Cell: a = 6.597 Å, c = 9.794 Å
K ×2 at 0.0000 0.0000 0.0000; neighbours 12 O at 2.74–3.50 Å
Co ×2 at 0.6667 0.3333 0.5000; neighbours 6 O at 2.09 Å
P ×6 at 0.0507 0.4398 0.7500; neighbours 4 O at 1.48–1.60 Å
O ×6 at 0.1419 0.7131 0.7500; neighbours 2 P at 1.59 Å, 2 K at 3.50 Å
O ×12 at 0.9286 0.3339 0.6199; neighbours 1 P at 1.48 Å, 1 Co at 2.09 Å, 1 K at 2.74 Å
Volume 184.6 Å³ per formula unit, formation energy −33.31 eV per formula unit

---

CrAg3
Space group I4/mmm (No. 139), 8 atoms in the conventional cell
Cell: a = 4.053 Å, c = 8.097 Å
Cr ×2 at 0.0000 0.0000 0.0000; neighbours 12 Ag at 2.86 Å
Ag ×4 at 0.0000 0.5000 0.2500; neighbours 8 Ag at 2.86 Å, 4 Cr at 2.86 Å
Ag ×2 at 0.5000 0.5000 0.0000; neighbours 8 Ag at 2.86 Å, 4 Cr at 2.87 Å
Volume 66.5 Å³ per formula unit, formation energy 0.95 eV per formula unit


# Relaxed crystal structures (±5 kJ/mol per atom)

LuAlO3
Space group Pm-3m (No. 221), 5 atoms in the conventional cell
Cell: a = 3.640 Å
Lu ×1; neighbours 12 O at 2.57 Å
Al ×1; neighbours 6 O at 1.82 Å
O ×3; neighbours 2 Al at 1.82 Å, 4 Lu at 2.57 Å
Volume 48.2 Å³ per formula unit, formation energy -1716 kJ/mol

---

Ba3BiP
Space group P3m1 (No. 156), 5 atoms in the conventional cell
Cell: a = 5.559 Å, c = 7.571 Å
Ba ×1; neighbours 3 P at 3.25 Å, 2 Bi at 3.75–3.82 Å, 6 Ba at 3.84–4.17 Å
Ba ×1; neighbours 1 P at 3.20 Å, 3 Bi at 3.39 Å, 6 Ba at 4.17–4.25 Å
Ba ×1; neighbours 3 P at 3.58 Å, 3 Bi at 3.64 Å, 6 Ba at 3.84–4.25 Å
Bi ×1; neighbours 8 Ba at 3.39–3.82 Å
P ×1; neighbours 7 Ba at 3.20–3.58 Å
Volume 202.7 Å³ per formula unit, formation energy -531 kJ/mol

---

EuNi5In
Space group R-3m (No. 166), 42 atoms in the conventional cell
Cell: a = 4.864 Å, c = 29.529 Å
Eu ×3; neighbours 18 Ni at 2.81–3.16 Å, 2 In at 3.25 Å, 6 Eu at 4.86 Å
Eu ×3; neighbours 12 Ni at 2.96–3.23 Å, 6 In at 3.27 Å, 6 Eu at 4.86 Å
In ×6; neighbours 10 Ni at 2.60–2.91 Å, 4 Eu at 3.25–3.27 Å
Ni ×6; neighbours 9 Ni at 2.44–2.81 Å, 3 Eu at 2.81 Å
Ni ×18; neighbours 7 Ni at 2.42–2.47 Å, 2 In at 2.73 Å, 3 Eu at 3.16–3.23 Å
Ni ×6; neighbours 3 Ni at 2.43 Å, 4 In at 2.60–2.91 Å, 3 Eu at 2.96 Å
Volume 100.9 Å³ per formula unit, formation energy -147 kJ/mol

---

TmNi2B2C
Space group I4/mmm (No. 139), 12 atoms in the conventional cell
Cell: a = 3.473 Å, c = 10.526 Å
Tm ×2; neighbours 4 C at 2.46 Å, 8 B at 2.87 Å, 8 Ni at 3.15 Å, 4 Tm at 3.47 Å
Ni ×4; neighbours 4 B at 2.08 Å, 4 Ni at 2.46 Å, 4 Tm at 3.15 Å
B ×4; neighbours 1 C at 1.48 Å, 4 Ni at 2.08 Å, 4 Tm at 2.87 Å
C ×2; neighbours 2 B at 1.48 Å, 4 Tm at 2.46 Å
Volume 63.5 Å³ per formula unit, formation energy -311 kJ/mol